## Crystal structures (calculated, ±0.05 eV/atom)

### Ba3CaCu6La2O13
Space group Cm (No. 8), 50 atoms in the conventional cell
Cell: a = 7.725 Å, b = 7.872 Å, c = 12.202 Å, β = 107.45 °
Ba ×2 at 0.5924 0.0000 0.1837; neighbours 9 O at 2.78–2.96 Å
Ba ×2 at 0.6047 0.5000 0.1926; neighbours 9 O at 2.73–3.47 Å
Ba ×2 at 0.9062 0.0000 0.8161; neighbours 9 O at 2.75–2.98 Å
Ca ×2 at 0.9058 0.5000 0.7998; neighbours 7 O at 2.33–2.72 Å
La ×2 at 0.7509 0.5000 0.5047; neighbours 8 O at 2.44–2.52 Å
La ×2 at 0.7509 0.0000 0.5039; neighbours 8 O at 2.47–2.58 Å
Cu ×4 at 0.4280 0.7492 0.3506; neighbours 5 O at 1.94–2.35 Å
Cu ×4 at 0.5754 0.7509 0.6599; neighbours 5 O at 1.94–2.23 Å
Cu ×4 at 0.7493 0.7302 0.9936; neighbours 3 O at 1.80–1.89 Å
O ×4 at 0.3362 0.7385 0.1484; neighbours 2 Cu at 1.82–2.35 Å, 4 Ba at 2.73–2.88 Å
O ×4 at 0.6308 0.7924 0.8482; neighbours 2 Cu at 1.80–2.23 Å, 1 Ca at 2.33 Å, 2 Ba at 2.80–2.84 Å
O ×2 at 0.9362 0.5000 0.3661; neighbours 2 Cu at 1.98 Å, 2 La at 2.51–2.52 Å, 2 Ba at 2.79–2.83 Å
O ×2 at 0.9366 0.0000 0.3690; neighbours 2 Cu at 1.97 Å, 2 La at 2.49 Å, 2 Ba at 2.83–2.93 Å
O ×4 at 0.1870 0.7506 0.3692; neighbours 2 Cu at 1.94 Å, 2 La at 2.52 Å, 2 Ba at 2.84–2.93 Å
O ×2 at 0.5608 0.0000 0.6349; neighbours 2 Cu at 1.98 Å, 2 La at 2.44–2.47 Å, 1 Ca at 2.63 Å, 1 Ba at 2.91 Å
O ×2 at 0.5737 0.5000 0.6463; neighbours 2 Cu at 1.98 Å, 2 La at 2.51–2.58 Å, 1 Ca at 2.68 Å, 1 Ba at 2.75 Å
O ×4 at 0.3143 0.7502 0.6383; neighbours 2 Cu at 1.94 Å, 2 La at 2.51 Å, 1 Ca at 2.72 Å, 1 Ba at 2.86 Å
O ×2 at 0.7896 0.5000 0.9665; neighbours 2 Cu at 1.89 Å, 1 Ca at 2.46 Å, 3 Ba at 2.96–3.47 Å
Volume 353.9 Å³ per formula unit, formation energy -2.105 eV/atom

### Zr3Ta
Space group P6_3/mmc (No. 194), 8 atoms in the conventional cell
Cell: a = 6.285 Å, c = 5.077 Å
Zr ×6 at 0.3421 0.1711 0.7500; neighbours 8 Zr at 3.06–3.23 Å, 4 Ta at 3.09–3.14 Å
Ta ×2 at 0.6667 0.3333 0.2500; neighbours 12 Zr at 3.09–3.14 Å
Volume 86.8 Å³ per formula unit, formation energy 0.139 eV/atom
Same arrangement of atoms: Ga3Ge, CaAc3, PrY3, Na3Re

### MgZnCu2SnS4
Space group Cm (No. 8), 18 atoms in the conventional cell
Cell: a = 9.670 Å, b = 7.604 Å, c = 6.735 Å, β = 131.84 °
Mg ×2 at 0.1907 0.5000 0.6503; neighbours 4 S at 2.43–2.53 Å
Zn ×2 at 0.5696 0.5000 0.0642; neighbours 4 S at 2.31–2.42 Å
Cu ×4 at 0.8970 0.2206 0.3614; neighbours 3 S at 2.24–2.32 Å
Sn ×2 at 0.5333 0.0000 0.9819; neighbours 4 S at 2.61–3.25 Å
S ×4 at 0.8768 0.2333 0.0091; neighbours 1 Cu at 2.25 Å, 1 Zn at 2.42 Å, 1 Mg at 2.53 Å, 1 Sn at 2.61 Å
S ×2 at 0.4190 0.5000 0.6024; neighbours 2 Cu at 2.24 Å, 1 Zn at 2.40 Å, 1 Mg at 2.43 Å, 1 Sn at 3.25 Å
S ×2 at 0.3706 0.0000 0.4720; neighbours 1 Zn at 2.31 Å, 2 Cu at 2.32 Å, 1 Mg at 2.46 Å, 1 Sn at 2.66 Å
Volume 184.5 Å³ per formula unit, formation energy -0.624 eV/atom